# Polymorphs of LiDyO2 (computed, ±0.6 kcal/mol)

1) P2_1/c, 51.8 Å³ per formula unit, relative energy 1.4 kcal/mol
   Li: 3 O at 1.89–2.00 Å
   Dy: 6 O at 2.21–2.34 Å
   O: 2 Li at 1.96–2.00 Å, 3 Dy at 2.29–2.34 Å
   O: 1 Li at 1.89 Å, 3 Dy at 2.21–2.28 Å
2) Pnma, 49.4 Å³ per formula unit, relative energy 0.0 kcal/mol
   Li: 4 O at 1.90–2.16 Å
   Dy: 6 O at 2.21–2.39 Å
   O: 1 Li at 1.90 Å, 3 Dy at 2.21–2.23 Å
   O: 3 Li at 1.91–2.16 Å, 3 Dy at 2.35–2.39 Å


# Polymorphs of LiDyS2 (±3 kJ/mol)

1) P4/mmm, 79.8 Å³ per formula unit, energy above the lowest 27.1 kJ/mol
   Li: 6 S at 2.63–2.75 Å
   Dy: 6 S at 2.63–2.75 Å
   S: 2 Li at 2.63 Å, 4 Dy at 2.75 Å
   S: 2 Dy at 2.63 Å, 4 Li at 2.75 Å
2) R-3m, 79.8 Å³ per formula unit, energy above the lowest 0.0 kJ/mol
   Li: 6 S at 2.71 Å
   Dy: 6 S at 2.72 Å
   S: 3 Li at 2.71 Å, 3 Dy at 2.72 Å
3) I4_1/amd, 80.9 Å³ per formula unit, energy above the lowest 2.6 kJ/mol
   Li: 6 S at 2.70–2.83 Å
   Dy: 6 S at 2.70 Å
   S: 3 Li at 2.70–2.83 Å, 3 Dy at 2.70 Å


# Polymorphs of LiDySe2 (±0.6 kcal/mol)

1) P4/mmm, 90.7 Å³ per formula unit, relative energy 7.2 kcal/mol; a = 4.060 Å, c = 5.502 Å
   Li (0.500, 0.500, 0.000): 6 Se at 2.75–2.87 Å
   Dy (0.000, 0.000, 0.500): 6 Se at 2.75–2.87 Å
   Se (0.500, 0.500, 0.500): 2 Li at 2.75 Å, 4 Dy at 2.87 Å
   Se (0.000, 0.000, 0.000): 2 Dy at 2.75 Å, 4 Li at 2.87 Å
2) R-3m, 90.7 Å³ per formula unit, relative energy 0.0 kcal/mol; a = 4.046 Å, c = 19.181 Å
   Li (0.667, 0.333, 0.833): 6 Se at 2.82 Å
   Dy (0.000, 0.000, 0.000): 6 Se at 2.84 Å
   Se (0.333, 0.667, 0.915): 3 Li at 2.82 Å, 3 Dy at 2.84 Å
3) I4_1/amd, 91.6 Å³ per formula unit, relative energy 1.4 kcal/mol; a = 5.641 Å, c = 11.513 Å; origin choice 2
   Li (0.500, 0.750, 0.375): 6 Se at 2.82–2.92 Å
   Dy (0.500, 0.750, 0.875): 6 Se at 2.82 Å
   Se (0.500, 0.750, 0.121): 3 Dy at 2.82 Å, 3 Li at 2.82–2.92 Å


# Polymorphs of LiEr4Zr4O14 (±15 kJ/mol)

1) P1, 282.2 Å³ per formula unit, relative energy 0.0 kJ/mol; a = 3.571 Å, b = 7.486 Å, c = 10.561 Å, α = 91.2 °, β = 90.9 °, γ = 90.0 °
   Li: 5 O at 1.80–2.43 Å
   Er: 6 O at 2.14–2.44 Å
   Zr: 7 to 8 O at 2.00–2.82 Å
   O: 0 to 2 Li at 1.80–2.43 Å, 0 to 3 Er at 2.14–2.44 Å, 0 to 4 Zr at 2.00–2.82 Å

2) Pm, 281.3 Å³ per formula unit, relative energy 8.5 kJ/mol; a = 3.590 Å, b = 7.424 Å, c = 10.557 Å, β = 91.1 °
   Li: 6 O at 1.87–2.48 Å
   Er: 6 O at 2.14–2.42 Å
   Zr: 8 O at 2.01–2.79 Å
   O: 1 to 4 Zr at 2.01–2.79 Å, 0 to 3 Er at 2.14–2.42 Å, 0 to 2 Li at 1.87–2.48 Å

3) Pm, 287.5 Å³ per formula unit, relative energy 11.2 kJ/mol; a = 7.761 Å, b = 3.488 Å, c = 10.635 Å, β = 93.2 °
   Li: 6 O at 1.80–2.32 Å
   Er: 6 O at 2.07–2.59 Å
   Zr: 7 O at 2.09–2.27 Å
   O: 0 to 4 Zr at 2.09–2.27 Å, 0 to 3 Er at 2.07–2.59 Å, 0 to 2 Li at 1.80–2.32 Å

4) Pmm2, 281.3 Å³ per formula unit, relative energy 9.0 kJ/mol; a = 3.581 Å, b = 7.435 Å, c = 10.566 Å
   Li: 4 O at 1.87–2.00 Å
   Er: 6 O at 2.15–2.43 Å
   Zr: 8 O at 2.03–2.73 Å
   O: 0 to 2 Li at 1.87–2.00 Å, 0 to 3 Er at 2.15–2.43 Å, 1 to 4 Zr at 2.03–2.73 Å


# Polymorphs of LiEr6Ta2O14

A) Pm, 285.9 Å³ per formula unit, energy above the lowest 0.0 kJ/mol; a = 6.428 Å, b = 7.312 Å, c = 6.455 Å, β = 109.5 °
   Li: 5 O at 1.90–2.40 Å
   Er: 7 to 8 O at 2.21–2.91 Å
   Ta: 6 O at 1.97–2.07 Å
   O: 2 to 4 Er at 2.21–2.91 Å, 0 to 1 Li at 1.90–2.40 Å, 0 to 2 Ta at 1.97–2.07 Å

B) Amm2, 290.0 Å³ per formula unit, energy above the lowest 124.0 kJ/mol; a = 7.166 Å, b = 10.751 Å, c = 7.528 Å
   Li: 3 O at 1.79–1.81 Å
   Er: 7 O at 2.22–2.74 Å
   Ta: 6 O at 1.93–2.10 Å
   O: 2 to 4 Er at 2.22–2.74 Å, 0 to 1 Li at 1.79–1.81 Å, 0 to 2 Ta at 1.93–2.10 Å

C) P1, 288.6 Å³ per formula unit, energy above the lowest 23.2 kJ/mol; a = 6.418 Å, b = 6.423 Å, c = 7.387 Å, α = 88.6 °, β = 88.7 °, γ = 71.5 °
   Li: 4 O at 1.88–2.00 Å
   Er: 7 to 8 O at 2.19–3.15 Å
   Ta: 6 O at 1.87–2.11 Å
   O: 0 to 1 Li at 1.88–2.00 Å, 2 to 4 Er at 2.19–3.15 Å, 0 to 2 Ta at 1.87–2.11 Å


# Polymorphs of LiErS2 (±7 meV/atom)

a) R-3m, 78.4 Å³ per formula unit, energy above the lowest 0 meV/atom; a = 3.857 Å, c = 18.267 Å
   Li (0.333, 0.667, 0.167): 6 S at 2.70 Å
   Er (0.000, 0.000, 0.000): 6 S at 2.70 Å
   S (0.000, 0.000, 0.250): 3 Er at 2.70 Å, 3 Li at 2.70 Å
b) P4/mmm, 78.0 Å³ per formula unit, energy above the lowest 79 meV/atom; a = 3.860 Å, c = 5.232 Å
   Li (0.500, 0.500, 0.000): 6 S at 2.62–2.73 Å
   Er (0.000, 0.000, 0.500): 6 S at 2.62–2.73 Å
   S (0.500, 0.500, 0.500): 2 Li at 2.62 Å, 4 Er at 2.73 Å
   S (0.000, 0.000, 0.000): 2 Er at 2.62 Å, 4 Li at 2.73 Å
c) I4_1/amd, 79.2 Å³ per formula unit, energy above the lowest 7 meV/atom; a = 5.358 Å, c = 11.037 Å; origin choice 2
   Li (0.000, 0.250, 0.375): 6 S at 2.68–2.83 Å
   Er (0.000, 0.750, 0.125): 6 S at 2.68 Å
   S (0.000, 0.250, 0.119): 3 Li at 2.68–2.83 Å, 3 Er at 2.68 Å